Crystal structures (calculated, ±5 kJ/mol per atom)

### AgTbSe2
Space group I4_1md (No. 109), 16 atoms in the conventional cell
Cell: a = 5.678 Å, c = 11.882 Å
Tb ×4 at 0.5000 0.5000 0.2586; neighbours 6 Se at 2.84 Å
Ag ×4 at 0.0000 0.0000 0.2656; neighbours 6 Se at 2.84–3.18 Å
Se ×4 at 0.5000 0.5000 0.4984; neighbours 3 Tb at 2.84 Å, 3 Ag at 2.85–3.18 Å
Se ×4 at 0.5000 0.5000 0.0184; neighbours 3 Ag at 2.84–3.00 Å, 3 Tb at 2.84 Å
Volume 95.8 Å³ per formula unit, formation energy −534 kJ/mol

---

### LiIn
Space group Fd-3m (No. 227), 16 atoms in the conventional cell, origin choice 2
Cell: a = 6.742 Å
Li ×8 at 0.6250 0.1250 0.1250; neighbours 4 Li at 2.92 Å, 10 In at 2.92–3.37 Å
In ×8 at 0.1250 0.6250 0.6250; neighbours 4 In at 2.92 Å, 10 Li at 2.92–3.37 Å
Volume 38.3 Å³ per formula unit, formation energy −61 kJ/mol
Same arrangement of atoms: PuPd, CaW, NaIn, NaTl